Crystal structures (computed, ±0.05 eV/atom)

Ca2MgAl2Si3O12
Space group P1 (No. 1), 20 atoms in the conventional cell
Cell: a = 5.263 Å, b = 6.483 Å, c = 6.499 Å, α = 84.30 °, β = 78.35 °, γ = 77.73 °
Ca ×1 at 0.2512 0.6904 0.2998; neighbours 8 O at 2.34–2.71 Å
Ca ×1 at 0.7551 0.3039 0.6902; neighbours 8 O at 2.30–2.68 Å
Mg ×1 at 0.7433 0.9091 0.0901; neighbours 6 O at 2.01–2.13 Å
Al ×1 at 0.2809 0.1884 0.3855; neighbours 4 O at 1.73–1.79 Å
Al ×1 at 0.2461 0.0904 0.9126; neighbours 6 O at 1.85–2.04 Å
Si ×1 at 0.2262 0.6171 0.8075; neighbours 4 O at 1.60–1.67 Å
Si ×1 at 0.7203 0.8082 0.6217; neighbours 4 O at 1.58–1.67 Å
Si ×1 at 0.7823 0.3833 0.1957; neighbours 4 O at 1.59–1.64 Å
O ×1 at 0.5284 0.3353 0.3736; neighbours 1 Si at 1.64 Å, 1 Al at 1.75 Å, 2 Ca at 2.51–2.55 Å
O ×1 at 0.9904 0.6356 0.6698; neighbours 2 Si at 1.65–1.67 Å, 2 Ca at 2.55–2.68 Å
O ×1 at 0.4930 0.6628 0.6348; neighbours 2 Si at 1.66 Å, 2 Ca at 2.47–2.71 Å
O ×1 at 0.0063 0.3886 0.3353; neighbours 1 Si at 1.63 Å, 1 Al at 1.79 Å, 2 Ca at 2.49–2.53 Å
O ×1 at 0.3515 0.0250 0.1776; neighbours 2 Al at 1.73–1.90 Å, 1 Mg at 2.02 Å, 1 Ca at 2.36 Å
O ×1 at 0.1433 0.8017 0.9694; neighbours 1 Si at 1.60 Å, 1 Al at 2.04 Å, 1 Mg at 2.09 Å, 1 Ca at 2.34 Å
O ×1 at 0.6189 0.9789 0.7989; neighbours 1 Si at 1.61 Å, 1 Al at 1.96 Å, 1 Mg at 2.10 Å, 1 Ca at 2.36 Å
O ×1 at 0.8832 0.1982 0.0277; neighbours 1 Si at 1.63 Å, 1 Al at 1.91 Å, 1 Mg at 2.13 Å, 1 Ca at 2.42 Å
O ×1 at 0.1763 0.1031 0.6433; neighbours 2 Al at 1.73–1.85 Å, 1 Ca at 2.30 Å
O ×1 at 0.3136 0.3766 0.8891; neighbours 1 Si at 1.60 Å, 1 Al at 1.95 Å, 1 Ca at 2.39 Å
O ×1 at 0.8074 0.8922 0.3871; neighbours 1 Si at 1.58 Å, 1 Mg at 2.01 Å, 1 Ca at 2.41 Å
O ×1 at 0.6823 0.6110 0.0903; neighbours 1 Si at 1.59 Å, 1 Mg at 2.02 Å, 1 Ca at 2.38 Å
Volume 211.9 Å³ per formula unit, formation energy -3.392 eV/atom

Ca3Mg9Al8Si12O48
Space group C2 (No. 5), 160 atoms in the conventional cell
Cell: a = 16.261 Å, b = 11.509 Å, c = 11.452 Å, β = 134.62 °
Ca ×4 at 0.3750 0.7492 0.6244; neighbours 8 O at 2.31–2.41 Å
Ca ×2 at 0.5000 0.8752 0.0000; neighbours 8 O at 2.30–2.42 Å
Mg ×2 at 0.5000 0.6250 0.5000; neighbours 8 O at 2.17–2.40 Å
Mg ×4 at 0.7526 0.0004 0.3774; neighbours 8 O at 2.16–2.44 Å
Mg ×4 at 0.1248 0.7524 0.8739; neighbours 8 O at 2.16–2.39 Å
Mg ×2 at 0.0000 0.6254 0.5000; neighbours 8 O at 2.21–2.35 Å
Mg ×2 at 0.0000 0.8746 0.0000; neighbours 8 O at 2.16–2.40 Å
Mg ×4 at 0.2511 0.9974 0.1259; neighbours 8 O at 2.20–2.39 Å
Al ×4 at 0.2456 0.7486 0.7465; neighbours 6 O at 1.87–1.92 Å
Al ×4 at 0.7470 0.2504 0.2468; neighbours 6 O at 1.87–1.91 Å
Al ×4 at 0.0030 0.5031 0.7526; neighbours 6 O at 1.87–1.91 Å
Al ×4 at 0.5027 0.4981 0.7517; neighbours 6 O at 1.87–1.91 Å
Si ×4 at 0.6308 0.7499 0.8799; neighbours 4 O at 1.63 Å
Si ×2 at 0.5000 0.1304 0.0000; neighbours 4 O at 1.63 Å
Si ×2 at 0.0000 0.8757 0.5000; neighbours 4 O at 1.63 Å
Si ×4 at 0.7488 0.0005 0.6224; neighbours 4 O at 1.63 Å
Si ×4 at 0.8807 0.7495 0.6296; neighbours 4 O at 1.63 Å
Si ×2 at 0.5000 0.8744 0.5000; neighbours 4 O at 1.63 Å
Si ×2 at 0.0000 0.1196 0.0000; neighbours 4 O at 1.63 Å
Si ×4 at 0.7495 0.5000 0.8732; neighbours 4 O at 1.63 Å
O ×4 at 0.2787 0.8010 0.1262; neighbours 1 Si at 1.63 Å, 1 Al at 1.88 Å, 2 Mg at 2.18–2.30 Å
O ×4 at 0.2789 0.7006 0.9324; neighbours 1 Si at 1.63 Å, 1 Al at 1.87 Å, 2 Mg at 2.17–2.39 Å
O ×4 at 0.0948 0.7839 0.6459; neighbours 1 Si at 1.63 Å, 1 Al at 1.88 Å, 2 Mg at 2.21–2.32 Å
O ×4 at 0.9041 0.7214 0.9548; neighbours 1 Si at 1.63 Å, 1 Al at 1.87 Å, 2 Mg at 2.16–2.34 Å
O ×4 at 0.8023 0.5962 0.3362; neighbours 1 Si at 1.64 Å, 1 Al at 1.88 Å, 2 Mg at 2.23–2.35 Å
O ×4 at 0.2024 0.9041 0.2371; neighbours 1 Si at 1.63 Å, 1 Al at 1.89 Å, 2 Mg at 2.20–2.40 Å
O ×4 at 0.7078 0.2001 0.3598; neighbours 1 Si at 1.63 Å, 1 Al at 1.89 Å, 1 Ca at 2.31 Å, 1 Mg at 2.38 Å
O ×4 at 0.7075 0.3002 0.5569; neighbours 1 Si at 1.63 Å, 1 Al at 1.89 Å, 1 Ca at 2.32 Å, 1 Mg at 2.37 Å
O ×4 at 0.8996 0.2072 0.8528; neighbours 1 Si at 1.63 Å, 1 Al at 1.92 Å, 2 Ca at 2.32–2.40 Å
O ×4 at 0.5974 0.7816 0.5519; neighbours 1 Si at 1.64 Å, 1 Al at 1.91 Å, 1 Mg at 2.19 Å, 1 Ca at 2.39 Å
O ×4 at 0.7051 0.9029 0.1756; neighbours 1 Si at 1.64 Å, 1 Al at 1.89 Å, 1 Mg at 2.17 Å, 1 Ca at 2.42 Å
O ×4 at 0.7965 0.0972 0.2658; neighbours 1 Si at 1.64 Å, 1 Al at 1.89 Å, 2 Mg at 2.16–2.40 Å
O ×4 at 0.5477 0.0417 0.1472; neighbours 1 Si at 1.63 Å, 1 Al at 1.88 Å, 1 Ca at 2.30 Å, 1 Mg at 2.44 Å
O ×4 at 0.5481 0.4693 0.4520; neighbours 1 Si at 1.64 Å, 1 Al at 1.88 Å, 2 Mg at 2.17–2.36 Å
O ×4 at 0.0424 0.3492 0.8400; neighbours 1 Si at 1.63 Å, 1 Al at 1.91 Å, 2 Ca at 2.32–2.39 Å
O ×4 at 0.5434 0.6505 0.7426; neighbours 1 Si at 1.63 Å, 1 Al at 1.90 Å, 1 Ca at 2.33 Å, 1 Mg at 2.35 Å
O ×4 at 0.8471 0.0447 0.6277; neighbours 1 Si at 1.64 Å, 1 Al at 1.91 Å, 1 Mg at 2.16 Å, 1 Ca at 2.40 Å
O ×4 at 0.6517 0.9551 0.4322; neighbours 1 Si at 1.64 Å, 1 Al at 1.91 Å, 1 Mg at 2.19 Å, 1 Ca at 2.41 Å
O ×4 at 0.4503 0.9661 0.3539; neighbours 1 Si at 1.63 Å, 1 Al at 1.88 Å, 2 Mg at 2.22–2.36 Å
O ×4 at 0.9503 0.0291 0.0478; neighbours 1 Si at 1.63 Å, 1 Al at 1.88 Å, 2 Mg at 2.18–2.38 Å
O ×4 at 0.9717 0.6539 0.6688; neighbours 1 Si at 1.63 Å, 1 Al at 1.87 Å, 2 Mg at 2.19–2.30 Å
O ×4 at 0.9707 0.8462 0.7694; neighbours 1 Si at 1.63 Å, 1 Al at 1.87 Å, 2 Mg at 2.16–2.35 Å
O ×4 at 0.6544 0.4486 0.8701; neighbours 1 Si at 1.63 Å, 1 Al at 1.88 Å, 2 Mg at 2.21–2.32 Å
O ×4 at 0.3447 0.0499 0.0609; neighbours 1 Si at 1.63 Å, 1 Al at 1.89 Å, 2 Mg at 2.20–2.39 Å
Volume 762.8 Å³ per formula unit, formation energy -3.322 eV/atom

CaMg2Al2TiSiO10
Space group P1 (No. 1), 68 atoms in the conventional cell
Cell: a = 8.897 Å, b = 9.766 Å, c = 10.346 Å, α = 64.47 °, β = 84.24 °, γ = 65.73 °
Ca: neighbours 8 O at 2.23–3.08 Å
Mg: neighbours 6 O at 1.94–2.26 Å
Ti: neighbours 6 O at 1.79–2.19 Å
Al: neighbours 4 O at 1.70–1.87 Å
Si: neighbours 4 O at 1.61–1.65 Å
O: neighbours 0 to 2 Al at 1.70–1.87 Å, 0 to 2 Ti at 1.79–2.19 Å, 0 to 3 Mg at 1.94–2.26 Å, 0 to 2 Ca at 2.23–3.08 Å, 0 to 1 Si at 1.61–1.65 Å
Volume 184.0 Å³ per formula unit, formation energy -3.362 eV/atom

CaMn3Al9
Space group C2/m (No. 12), 26 atoms in the conventional cell
Cell: a = 5.158 Å, b = 12.700 Å, c = 6.774 Å, β = 111.51 °
Ca ×2 at 0.5000 0.5000 0.0000; neighbours 14 Al at 3.07–3.39 Å, 6 Mn at 3.42 Å
Mn ×2 at 0.5000 0.0000 0.5000; neighbours 10 Al at 2.58–2.76 Å, 2 Ca at 3.42 Å
Mn ×4 at 0.7500 0.7500 0.0000; neighbours 8 Al at 2.54–2.69 Å, 2 Mn at 2.58 Å, 2 Ca at 3.43 Å
Al ×8 at 0.5988 0.8849 0.2206; neighbours 3 Mn at 2.54–2.59 Å, 7 Al at 2.67–2.92 Å, 2 Ca at 3.24–3.30 Å
Al ×8 at 0.3254 0.6751 0.6633; neighbours 3 Mn at 2.63–2.76 Å, 6 Al at 2.69–2.89 Å, 1 Ca at 3.07 Å
Al ×2 at 0.0000 0.0000 0.5000; neighbours 2 Mn at 2.58 Å, 8 Al at 2.67–2.78 Å, 2 Ca at 3.39 Å
Volume 206.4 Å³ per formula unit, formation energy -0.239 eV/atom

CaMn4Al8
Space group I4/mmm (No. 139), 26 atoms in the conventional cell
Cell: a = 8.868 Å, c = 5.228 Å
Ca ×2 at 0.5000 0.5000 0.5000; neighbours 12 Al at 3.00–3.31 Å, 8 Mn at 3.40 Å
Mn ×8 at 0.7500 0.7500 0.7500; neighbours 8 Al at 2.58–2.69 Å, 2 Mn at 2.61 Å, 2 Ca at 3.40 Å
Al ×8 at 0.0000 0.6615 0.0000; neighbours 4 Mn at 2.69 Å, 5 Al at 2.79–2.86 Å, 1 Ca at 3.00 Å
Al ×8 at 0.2703 0.5000 0.0000; neighbours 4 Mn at 2.58 Å, 6 Al at 2.79–2.88 Å, 2 Ca at 3.31 Å
Volume 205.6 Å³ per formula unit, formation energy -0.256 eV/atom
Same arrangement of atoms: ErFe4Al8, CeMn4Al8, SmCu4Al8, EuAg4In8

Ca6MnAl11
Space group P3m1 (No. 156), 72 atoms in the conventional cell
Cell: a = 5.681 Å, c = 54.603 Å
Ca ×1 at 0.3333 0.6667 0.1360; neighbours 9 Al at 3.22–3.30 Å, 3 Mn at 3.33 Å, 4 Ca at 3.37–3.47 Å
Ca ×1 at 0.3333 0.6667 0.4684; neighbours 9 Al at 3.24–3.29 Å, 3 Mn at 3.34 Å, 4 Ca at 3.39–3.47 Å
Ca ×1 at 0.3333 0.6667 0.8023; neighbours 9 Al at 3.24–3.29 Å, 3 Mn at 3.34 Å, 4 Ca at 3.39–3.47 Å
Ca ×1 at 0.3333 0.6667 0.1977; neighbours 9 Al at 3.22–3.30 Å, 3 Mn at 3.33 Å, 4 Ca at 3.37–3.47 Å
Ca ×1 at 0.3333 0.6667 0.5304; neighbours 12 Al at 3.28–3.33 Å, 4 Ca at 3.39–3.48 Å
Ca ×1 at 0.3333 0.6667 0.8643; neighbours 12 Al at 3.28–3.33 Å, 4 Ca at 3.39–3.48 Å
Ca ×1 at 0.3333 0.6667 0.3014; neighbours 12 Al at 3.31–3.34 Å, 4 Ca at 3.43–3.47 Å
Ca ×1 at 0.3333 0.6667 0.6361; neighbours 12 Al at 3.30–3.35 Å, 4 Ca at 3.40–3.49 Å
Ca ×1 at 0.3333 0.6667 0.9700; neighbours 12 Al at 3.30–3.35 Å, 4 Ca at 3.40–3.49 Å
Ca ×1 at 0.3333 0.6667 0.0324; neighbours 12 Al at 3.31–3.34 Å, 4 Ca at 3.40–3.47 Å
Ca ×1 at 0.3333 0.6667 0.3642; neighbours 12 Al at 3.31–3.34 Å, 4 Ca at 3.43–3.47 Å
Ca ×1 at 0.3333 0.6667 0.6984; neighbours 12 Al at 3.30–3.34 Å, 4 Ca at 3.40–3.47 Å
Ca ×1 at 0.0000 0.0000 0.2807; neighbours 12 Al at 3.28–3.34 Å, 4 Ca at 3.41–3.47 Å
Ca ×1 at 0.0000 0.0000 0.6144; neighbours 12 Al at 3.30–3.32 Å, 4 Ca at 3.43–3.49 Å
Ca ×1 at 0.0000 0.0000 0.9483; neighbours 12 Al at 3.30–3.32 Å, 4 Ca at 3.43–3.49 Å
Ca ×1 at 0.6667 0.3333 0.0529; neighbours 12 Al at 3.28–3.34 Å, 4 Ca at 3.41–3.47 Å
Ca ×1 at 0.6667 0.3333 0.3850; neighbours 12 Al at 3.29–3.34 Å, 4 Ca at 3.42–3.47 Å
Ca ×1 at 0.6667 0.3333 0.7189; neighbours 12 Al at 3.29–3.34 Å, 4 Ca at 3.42–3.47 Å
Ca ×1 at 0.6667 0.3333 0.1154; neighbours 9 Al at 3.25–3.29 Å, 3 Mn at 3.33 Å, 4 Ca at 3.41–3.47 Å
Ca ×1 at 0.6667 0.3333 0.4476; neighbours 9 Al at 3.25–3.30 Å, 3 Mn at 3.32 Å, 4 Ca at 3.42–3.47 Å
Ca ×1 at 0.6667 0.3333 0.7816; neighbours 9 Al at 3.25–3.29 Å, 3 Mn at 3.32 Å, 4 Ca at 3.42–3.47 Å
Ca ×1 at 0.0000 0.0000 0.2183; neighbours 9 Al at 3.25–3.29 Å, 3 Mn at 3.33 Å, 4 Ca at 3.41–3.47 Å
Ca ×1 at 0.0000 0.0000 0.5516; neighbours 12 Al at 3.31–3.33 Å, 4 Ca at 3.43–3.48 Å
Ca ×1 at 0.0000 0.0000 0.8855; neighbours 12 Al at 3.31–3.33 Å, 4 Ca at 3.43–3.48 Å
Mn ×1 at 0.0000 0.0000 0.1258; neighbours 6 Al at 2.77 Å, 6 Ca at 3.33 Å
Mn ×1 at 0.0000 0.0000 0.4572; neighbours 6 Al at 2.75–2.79 Å, 6 Ca at 3.32–3.34 Å
Mn ×1 at 0.0000 0.0000 0.7911; neighbours 6 Al at 2.74–2.79 Å, 6 Ca at 3.32–3.34 Å
Mn ×1 at 0.6667 0.3333 0.2078; neighbours 6 Al at 2.77 Å, 6 Ca at 3.33 Å
Al ×3 at 0.1677 0.3354 0.0851; neighbours 1 Mn at 2.77 Å, 5 Al at 2.78–2.86 Å, 6 Ca at 3.22–3.34 Å
Al ×3 at 0.1680 0.3360 0.4170; neighbours 1 Mn at 2.75 Å, 5 Al at 2.78–2.86 Å, 6 Ca at 3.24–3.34 Å
Al ×3 at 0.1679 0.3359 0.7510; neighbours 1 Mn at 2.74 Å, 5 Al at 2.78–2.86 Å, 6 Ca at 3.24–3.34 Å
Al ×3 at 0.4989 0.9979 0.2486; neighbours 1 Mn at 2.77 Å, 5 Al at 2.78–2.86 Å, 6 Ca at 3.22–3.34 Å
Al ×3 at 0.4961 0.9923 0.5829; neighbours 6 Al at 2.77–2.91 Å, 6 Ca at 3.28–3.32 Å
Al ×3 at 0.4962 0.9923 0.9168; neighbours 6 Al at 2.78–2.91 Å, 6 Ca at 3.28–3.32 Å
Al ×3 at 0.8333 0.6666 0.1668; neighbours 2 Mn at 2.77 Å, 4 Al at 2.84 Å, 6 Ca at 3.25–3.30 Å
Al ×3 at 0.8353 0.6706 0.4988; neighbours 1 Mn at 2.79 Å, 5 Al at 2.81–2.87 Å, 6 Ca at 3.25–3.33 Å
Al ×3 at 0.8354 0.6707 0.8327; neighbours 1 Mn at 2.79 Å, 5 Al at 2.81–2.88 Å, 6 Ca at 3.25–3.33 Å
Al ×3 at 0.8338 0.6676 0.0008; neighbours 6 Al at 2.83–2.89 Å, 6 Ca at 3.28–3.32 Å
Al ×3 at 0.8333 0.6667 0.3328; neighbours 6 Al at 2.84–2.88 Å, 6 Ca at 3.28–3.32 Å
Al ×3 at 0.8338 0.6676 0.6668; neighbours 6 Al at 2.83–2.88 Å, 6 Ca at 3.29–3.32 Å
Al ×1 at 0.6667 0.3333 0.5411; neighbours 6 Al at 2.83 Å, 6 Ca at 3.33 Å
Al ×1 at 0.6667 0.3333 0.8749; neighbours 6 Al at 2.83 Å, 6 Ca at 3.33 Å
Al ×1 at 0.6667 0.3333 0.2895; neighbours 6 Al at 2.78–2.88 Å, 6 Ca at 3.32–3.34 Å
Al ×1 at 0.6667 0.3333 0.6235; neighbours 6 Al at 2.78–2.88 Å, 6 Ca at 3.32–3.35 Å
Al ×1 at 0.6667 0.3333 0.9574; neighbours 6 Al at 2.78–2.89 Å, 6 Ca at 3.32–3.35 Å
Al ×1 at 0.0000 0.0000 0.0441; neighbours 6 Al at 2.78–2.87 Å, 6 Ca at 3.32–3.34 Å
Al ×1 at 0.0000 0.0000 0.3760; neighbours 6 Al at 2.78–2.88 Å, 6 Ca at 3.32–3.34 Å
Al ×1 at 0.0000 0.0000 0.7100; neighbours 6 Al at 2.78–2.87 Å, 6 Ca at 3.32–3.34 Å
Volume 381.6 Å³ per formula unit, formation energy -0.298 eV/atom

Ca8Mn6Al2O21
Space group P1 (No. 1), 148 atoms in the conventional cell
Cell: a = 10.617 Å, b = 10.650 Å, c = 14.946 Å, α = 89.85 °, β = 89.70 °, γ = 89.93 °
Ca: neighbours 7 to 12 O at 2.21–3.15 Å
Mn: neighbours 4 to 6 O at 1.82–2.33 Å
Al: neighbours 4 to 6 O at 1.71–2.23 Å
O: neighbours 0 to 2 Mn at 1.82–2.33 Å, 2 to 4 Ca at 2.21–3.15 Å, 0 to 2 Al at 1.71–2.23 Å
Volume 422.5 Å³ per formula unit, formation energy -2.754 eV/atom

Ca6Mn3Al2O15
Space group Cc (No. 9), 104 atoms in the conventional cell
Cell: a = 15.347 Å, b = 5.429 Å, c = 15.837 Å, β = 109.47 °
Ca ×4 at 0.1360 0.2922 0.9761; neighbours 8 O at 2.13–2.84 Å
Ca ×4 at 0.1305 0.2381 0.6259; neighbours 9 O at 2.15–3.04 Å
Ca ×4 at 0.1388 0.2744 0.2890; neighbours 8 O at 2.24–3.05 Å
Ca ×4 at 0.3635 0.7872 0.8785; neighbours 8 O at 2.12–2.65 Å
Ca ×4 at 0.8684 0.2316 0.5362; neighbours 9 O at 2.14–3.01 Å
Ca ×4 at 0.8638 0.2874 0.1956; neighbours 8 O at 2.26–3.02 Å
Mn ×4 at 0.2479 0.2550 0.8362; neighbours 6 O at 1.87–2.03 Å
Mn ×4 at 0.2476 0.2248 0.5010; neighbours 6 O at 1.75–2.14 Å
Mn ×4 at 0.7547 0.7707 0.1723; neighbours 6 O at 1.76–2.07 Å
Al ×4 at 0.9980 0.8408 0.8986; neighbours 4 O at 1.70–1.82 Å
Al ×4 at 0.0009 0.8325 0.2412; neighbours 4 O at 1.72–1.83 Å
O ×4 at 0.0004 0.8618 0.7862; neighbours 2 Al at 1.80 Å, 2 Ca at 2.24–2.26 Å
O ×4 at 0.9998 0.8551 0.4256; neighbours 1 Al at 1.70 Å, 2 Ca at 2.12 Å
O ×4 at 0.9986 0.8705 0.1326; neighbours 1 Al at 1.72 Å, 2 Ca at 2.14 Å
O ×4 at 0.1152 0.3058 0.7909; neighbours 1 Al at 1.83 Å, 1 Mn at 1.94 Å, 3 Ca at 2.31–2.84 Å
O ×4 at 0.1026 0.2963 0.4667; neighbours 1 Al at 1.77 Å, 1 Mn at 2.14 Å, 3 Ca at 2.29–3.05 Å
O ×4 at 0.6345 0.8207 0.1370; neighbours 1 Mn at 1.76 Å, 4 Ca at 2.40–3.04 Å
O ×4 at 0.3868 0.2095 0.8926; neighbours 1 Al at 1.82 Å, 1 Mn at 2.03 Å, 3 Ca at 2.32–3.02 Å
O ×4 at 0.8672 0.6768 0.5362; neighbours 1 Mn at 1.75 Å, 4 Ca at 2.42–3.01 Å
O ×4 at 0.8937 0.6906 0.2290; neighbours 1 Al at 1.77 Å, 1 Mn at 2.07 Å, 3 Ca at 2.26–2.98 Å
O ×4 at 0.2530 0.5111 0.9202; neighbours 2 Mn at 1.91–1.94 Å, 4 Ca at 2.47–2.55 Å
O ×4 at 0.2692 0.4913 0.5929; neighbours 2 Mn at 1.87–2.00 Å, 4 Ca at 2.34–2.73 Å
O ×4 at 0.7749 0.0052 0.2638; neighbours 2 Mn at 1.87 Å, 4 Ca at 2.45–2.90 Å
O ×4 at 0.2231 0.0077 0.9100; neighbours 2 Mn at 1.86–1.90 Å, 4 Ca at 2.46–2.83 Å
O ×4 at 0.2376 0.9858 0.5832; neighbours 2 Mn at 1.88–1.94 Å, 4 Ca at 2.40–2.74 Å
O ×4 at 0.7419 0.4923 0.2516; neighbours 2 Mn at 1.88–2.02 Å, 4 Ca at 2.41–2.58 Å
Volume 311.0 Å³ per formula unit, formation energy -2.816 eV/atom